Polymorphs of Li9Co7Cr12O48 (calculated, from a machine-learned potential, ±7 meV/atom)

A) P1, 866.3 Å³ per formula unit, relative energy 0 meV/atom
   Li: 6 O at 1.99–2.40 Å
   Cr: 4 O at 1.60–1.73 Å
   Co: 6 O at 1.98–2.13 Å
   O: 1 Cr at 1.60–1.73 Å, 0 to 2 Co at 1.98–2.13 Å, 0 to 2 Li at 1.99–2.40 Å

B) P1, 862.9 Å³ per formula unit, relative energy 1 meV/atom
   Li: 6 O at 2.01–2.34 Å
   Cr: 4 O at 1.61–1.73 Å
   Co: 6 O at 1.98–2.13 Å
   O: 1 Cr at 1.61–1.73 Å, 0 to 2 Co at 1.98–2.13 Å, 0 to 2 Li at 2.01–2.34 Å